## Crystal structures (calculated, ±0.7 kcal/mol per atom)

### MgV3O7
Space group Pmmn (No. 59), 22 atoms in the conventional cell, origin choice 2
Cell: a = 5.235 Å, b = 10.042 Å, c = 4.990 Å
Mg ×2 at 0.7500 0.7500 0.7978; neighbours 6 O at 2.06–2.16 Å
V ×4 at 0.2500 0.4738 0.6353; neighbours 5 O at 1.62–1.97 Å
V ×2 at 0.2500 0.7500 0.4383; neighbours 5 O at 1.61–1.96 Å
O ×8 at 0.5044 0.3802 0.4209; neighbours 3 V at 1.95–1.97 Å, 1 Mg at 2.16 Å
O ×2 at 0.2500 0.7500 0.1166; neighbours 1 V at 1.61 Å
O ×4 at 0.2500 0.0962 0.9282; neighbours 1 V at 1.62 Å, 1 Mg at 2.06 Å
Volume 131.2 Å³ per formula unit, formation energy -665 kcal/mol

### MgV4O8
Space group P1 (No. 1), 13 atoms in the conventional cell
Cell: a = 2.866 Å, b = 4.903 Å, c = 9.757 Å, α = 89.16 °, β = 89.08 °, γ = 74.01 °
Mg ×1 at 0.5873 0.7755 0.7379; neighbours 7 O at 2.04–2.46 Å
V ×1 at 0.1522 0.7281 0.0721; neighbours 6 O at 1.84–2.08 Å, 3 V at 2.85 Å
V ×1 at 0.8955 0.2587 0.9288; neighbours 6 O at 1.93–2.04 Å, 3 V at 2.85 Å
V ×1 at 0.1139 0.7478 0.4171; neighbours 6 O at 1.68–2.18 Å, 2 V at 2.87 Å
V ×1 at 0.8449 0.2684 0.5695; neighbours 6 O at 1.92–2.07 Å, 2 V at 2.87 Å
O ×1 at 0.7427 0.4812 0.4006; neighbours 3 V at 1.91 Å
O ×1 at 0.1948 0.5450 0.6191; neighbours 3 V at 1.97–2.18 Å, 2 Mg at 2.13–2.16 Å
O ×1 at 0.2758 0.5437 0.8850; neighbours 3 V at 1.98–2.03 Å, 2 Mg at 2.15–2.46 Å
O ×1 at 0.7857 0.4775 0.1027; neighbours 3 V at 1.84–1.99 Å
O ×1 at 0.0747 0.8701 0.2551; neighbours 2 V at 1.68–1.91 Å
O ×1 at 0.9446 0.0834 0.7519; neighbours 2 V at 1.93–1.97 Å, 2 Mg at 2.04 Å
O ×1 at 0.5028 0.9944 0.9997; neighbours 4 V at 1.97–2.08 Å
O ×1 at 0.4977 0.9886 0.5103; neighbours 4 V at 2.00–2.07 Å, 1 Mg at 2.43 Å
Volume 131.8 Å³ per formula unit, formation energy -758 kcal/mol

### MgV3O8
Space group C2/c (No. 15), 96 atoms in the conventional cell
Cell: a = 10.306 Å, b = 8.555 Å, c = 13.739 Å, β = 101.70 °
Mg ×8 at 0.7158 0.4356 0.8484; neighbours 6 O at 1.98–2.21 Å
V ×8 at 0.0175 0.2587 0.8877; neighbours 4 O at 1.63–1.81 Å
V ×8 at 0.9204 0.2497 0.3560; neighbours 4 O at 1.68–1.76 Å
V ×8 at 0.2217 0.5743 0.8679; neighbours 6 O at 1.62–2.28 Å
O ×8 at 0.8444 0.2530 0.8585; neighbours 2 V at 1.75–2.00 Å, 1 Mg at 2.03 Å
O ×8 at 0.9195 0.0994 0.6489; neighbours 1 V at 1.63 Å, 1 Mg at 1.98 Å
O ×8 at 0.9214 0.4183 0.6558; neighbours 2 V at 1.66–1.97 Å
O ×8 at 0.9196 0.2690 0.4796; neighbours 2 V at 1.71–1.81 Å
O ×8 at 0.9122 0.2505 0.1530; neighbours 2 V at 1.76–2.02 Å, 1 Mg at 2.06 Å
O ×8 at 0.6612 0.4202 0.6848; neighbours 2 V at 1.72–2.02 Å, 1 Mg at 2.21 Å
O ×8 at 0.1644 0.5961 0.6994; neighbours 2 V at 1.68–2.28 Å, 1 Mg at 2.04 Å
O ×8 at 0.7461 0.4441 0.0120; neighbours 1 V at 1.62 Å, 1 Mg at 2.21 Å
Volume 148.3 Å³ per formula unit, formation energy -704 kcal/mol

### MgV2O4
Space group Cm (No. 8), 14 atoms in the conventional cell
Cell: a = 5.213 Å, b = 2.979 Å, c = 9.587 Å, β = 100.28 °
Mg ×2 at 0.1682 0.5000 0.2480; neighbours 6 O at 2.14 Å
V ×2 at 0.0895 0.0000 0.5277; neighbours 6 O at 1.89–2.23 Å
V ×2 at 0.9062 0.0000 0.9684; neighbours 6 O at 1.89–2.23 Å
O ×2 at 0.2807 0.5000 0.6118; neighbours 3 V at 1.89–1.92 Å
O ×2 at 0.0427 0.5000 0.8851; neighbours 3 V at 1.89–1.92 Å
O ×2 at 0.8796 0.5000 0.3827; neighbours 3 Mg at 2.14 Å, 3 V at 2.19–2.23 Å
O ×2 at 0.2918 0.0000 0.1139; neighbours 3 Mg at 2.14 Å, 3 V at 2.19–2.23 Å
Volume 73.2 Å³ per formula unit, formation energy -401 kcal/mol